# Relaxed crystal structure (computed, from a machine-learned potential, ±1.2 kcal/mol per atom)

Zr3Mn8Si
Space group P3m1 (No. 156), 12 atoms in the conventional cell
Cell: a = 4.907 Å, c = 8.055 Å
Zr ×1 at 0.3333 0.6667 0.5564
Zr ×1 at 0.3333 0.6667 0.9358
Zr ×1 at 0.0000 0.0000 0.0772
Mn ×1 at 0.6667 0.3333 0.4976
Mn ×1 at 0.6667 0.3333 0.9938
Mn ×3 at 0.4964 0.5036 0.2553
Mn ×3 at 0.8399 0.1601 0.7442
Si ×1 at 0.0000 0.0000 0.4406
Volume 168.0 Å³ per formula unit, formation energy −46 kcal/mol
Same arrangement of atoms: Nb3Co8Si, Nb3Cr8Si, Ta3Fe8Si, Ta3Mn8Al